## Relaxed crystal structure (calculated, from a machine-learned potential, ±1.2 kcal/mol per atom)

LiMn2H11P4O18
Space group P1 (No. 1), 36 atoms in the conventional cell
Cell: a = 5.534 Å, b = 5.927 Å, c = 11.794 Å, α = 75.65 °, β = 81.27 °, γ = 66.23 °
Li ×1 at 0.5449 0.8004 0.5300; neighbours 3 O at 1.92–1.99 Å
Mn ×1 at 0.0118 0.2962 0.9138; neighbours 7 O at 2.16–2.67 Å
Mn ×1 at 0.9714 0.7189 0.0897; neighbours 7 O at 2.12–2.66 Å
P ×1 at 0.1241 0.6284 0.6451; neighbours 4 O at 1.52–1.59 Å
P ×1 at 0.4839 0.2197 0.0992; neighbours 4 O at 1.50–1.56 Å
P ×1 at 0.5009 0.7942 0.9081; neighbours 4 O at 1.50–1.56 Å
P ×1 at 0.8409 0.4063 0.3670; neighbours 4 O at 1.50–1.59 Å
H ×1 at 0.0277 0.4868 0.4865; neighbours 1 O at 1.00 Å
H ×1 at 0.9672 0.9499 0.2899; neighbours 1 O at 0.97 Å
H ×1 at 0.1633 0.6763 0.2955; neighbours 1 O at 0.97 Å
H ×1 at 0.4530 0.4457 0.5319; neighbours 1 O at 0.99 Å
H ×1 at 0.3531 0.5969 0.8171; neighbours 1 O at 1.01 Å
H ×1 at 0.6620 0.0767 0.8016; neighbours 1 O at 0.99 Å
H ×1 at 0.3315 0.9314 0.2018; neighbours 1 O at 0.99 Å
H ×1 at 0.6276 0.4205 0.1902; neighbours 1 O at 1.00 Å
H ×1 at 0.8432 0.3403 0.7033; neighbours 1 O at 0.98 Å
H ×1 at 0.9774 0.0323 0.4826; neighbours 1 O at 1.00 Å
H ×1 at 0.0390 0.0656 0.7091; neighbours 1 O at 0.98 Å
O ×1 at 0.0878 0.4166 0.4134; neighbours 1 H at 1.00 Å, 1 P at 1.58 Å
O ×1 at 0.2373 0.3482 0.0321; neighbours 1 P at 1.50 Å, 2 Mn at 2.16–2.30 Å
O ×1 at 0.1008 0.5775 0.7782; neighbours 1 P at 1.52 Å, 1 Mn at 2.16 Å
O ×1 at 0.0853 0.8354 0.2405; neighbours 2 H at 0.97 Å, 1 Mn at 2.31 Å
O ×1 at 0.1744 0.8702 0.5921; neighbours 1 P at 1.53 Å, 1 Li at 1.98 Å
O ×1 at 0.4966 0.0480 0.8277; neighbours 1 H at 0.99 Å, 1 P at 1.56 Å, 1 Mn at 2.67 Å
O ×1 at 0.4605 0.4063 0.1776; neighbours 1 H at 1.00 Å, 1 P at 1.56 Å
O ×1 at 0.3779 0.4007 0.6117; neighbours 1 H at 0.99 Å, 1 P at 1.59 Å
O ×1 at 0.7485 0.1433 0.0317; neighbours 1 P at 1.51 Å, 2 Mn at 2.17–2.28 Å
O ×1 at 0.2335 0.8740 0.9737; neighbours 1 P at 1.51 Å, 2 Mn at 2.16–2.28 Å
O ×1 at 0.5920 0.5835 0.4173; neighbours 1 P at 1.50 Å, 1 Li at 1.99 Å
O ×1 at 0.5230 0.6087 0.8297; neighbours 1 H at 1.01 Å, 1 P at 1.56 Å
O ×1 at 0.8626 0.1237 0.4144; neighbours 1 H at 1.00 Å, 1 P at 1.59 Å
O ×1 at 0.4955 0.9656 0.1824; neighbours 1 H at 0.99 Å, 1 P at 1.56 Å, 1 Mn at 2.66 Å
O ×1 at 0.9129 0.1787 0.7579; neighbours 2 H at 0.98 Å, 1 Mn at 2.33 Å
O ×1 at 0.8741 0.4445 0.2353; neighbours 1 P at 1.51 Å, 1 Mn at 2.22 Å
O ×1 at 0.7419 0.6612 0.9791; neighbours 1 P at 1.50 Å, 2 Mn at 2.12–2.32 Å
O ×1 at 0.8881 0.6277 0.5932; neighbours 1 P at 1.53 Å, 1 Li at 1.92 Å
Volume 342.4 Å³ per formula unit, formation energy -1550 kcal/mol